## Relaxed crystal structures (calculated, from a machine-learned potential, ±0.7 kcal/mol per atom)

### DyClO2
Space group P-1 (No. 2), 8 atoms in the conventional cell
Cell: a = 3.757 Å, b = 6.606 Å, c = 7.373 Å, α = 107.46 °, β = 97.52 °, γ = 90.04 °
Dy ×2 at 0.2559 0.3005 0.0247; neighbours 4 O at 2.16–2.99 Å, 3 Cl at 2.81–2.84 Å
Cl ×2 at 0.3047 0.9853 0.2105; neighbours 3 Dy at 2.81–2.84 Å
O ×2 at 0.2191 0.5436 0.8790; neighbours 3 Dy at 2.16–2.18 Å
O ×2 at 0.3620 0.5049 0.4498; neighbours 1 O at 1.21 Å, 1 Dy at 2.99 Å
Volume 86.5 Å³ per formula unit, formation energy -223 kcal/mol

### MgCo2Fe3SbP6O24
Space group P1 (No. 1), 37 atoms in the conventional cell
Cell: a = 8.362 Å, b = 8.419 Å, c = 8.491 Å, α = 61.18 °, β = 61.43 °, γ = 62.14 °
Mg ×1 at 0.7404 0.3969 0.1318; neighbours 6 O at 2.00–2.35 Å
Fe ×1 at 0.6509 0.6376 0.6417; neighbours 6 O at 2.04–2.16 Å
Fe ×1 at 0.8497 0.8590 0.8466; neighbours 6 O at 1.91–2.05 Å
Fe ×1 at 0.3514 0.3605 0.3572; neighbours 6 O at 1.94–2.28 Å
Co ×1 at 0.0094 0.9818 0.9858; neighbours 6 O at 2.07–2.37 Å
Co ×1 at 0.4905 0.5051 0.5143; neighbours 6 O at 2.03–2.31 Å
Sb ×1 at 0.1556 0.1362 0.1490; neighbours 6 O at 1.89–2.02 Å
P ×1 at 0.5698 0.2522 0.9569; neighbours 4 O at 1.51–1.57 Å
P ×1 at 0.2566 0.9463 0.5494; neighbours 4 O at 1.49–1.58 Å
P ×1 at 0.9479 0.5485 0.2484; neighbours 4 O at 1.48–1.62 Å
P ×1 at 0.0382 0.4496 0.7488; neighbours 4 O at 1.49–1.63 Å
P ×1 at 0.7479 0.0506 0.4536; neighbours 4 O at 1.48–1.64 Å
P ×1 at 0.4542 0.7657 0.0295; neighbours 4 O at 1.48–1.60 Å
O ×1 at 0.3159 0.1068 0.5092; neighbours 1 P at 1.49 Å, 1 Fe at 1.97 Å
O ×1 at 0.1158 0.5073 0.2951; neighbours 1 P at 1.48 Å, 1 Fe at 1.94 Å
O ×1 at 0.5719 0.3252 0.0882; neighbours 1 P at 1.52 Å, 1 Mg at 2.00 Å, 1 Fe at 2.20 Å
O ×1 at 0.7549 0.0856 0.9338; neighbours 1 P at 1.53 Å, 1 Fe at 2.05 Å, 1 Co at 2.07 Å
O ×1 at 0.3870 0.1841 0.0678; neighbours 1 P at 1.57 Å, 1 Sb at 1.89 Å
O ×1 at 0.5466 0.3975 0.7692; neighbours 1 P at 1.51 Å, 1 Co at 2.10 Å, 1 Fe at 2.16 Å
O ×1 at 0.0955 0.9184 0.7441; neighbours 1 P at 1.55 Å, 1 Fe at 2.02 Å, 1 Co at 2.07 Å
O ×1 at 0.4117 0.7570 0.5490; neighbours 1 P at 1.51 Å, 1 Co at 2.03 Å, 1 Fe at 2.12 Å
O ×1 at 0.9202 0.5893 0.8619; neighbours 1 P at 1.54 Å, 1 Fe at 2.01 Å, 1 Mg at 2.35 Å
O ×1 at 0.7575 0.5478 0.4056; neighbours 1 P at 1.51 Å, 1 Co at 2.10 Å, 1 Fe at 2.12 Å
O ×1 at 0.0917 0.2430 0.9088; neighbours 1 P at 1.63 Å, 1 Sb at 2.02 Å, 1 Co at 2.31 Å
O ×1 at 0.8285 0.0068 0.5987; neighbours 1 P at 1.49 Å, 1 Fe at 1.91 Å
O ×1 at 0.1725 0.9902 0.3964; neighbours 1 P at 1.58 Å, 1 Sb at 1.89 Å
O ×1 at 0.9284 0.7367 0.0827; neighbours 1 P at 1.53 Å, 1 Fe at 2.04 Å, 1 Co at 2.13 Å
O ×1 at 0.2251 0.4796 0.5976; neighbours 1 P at 1.51 Å, 1 Co at 2.07 Å, 1 Fe at 2.28 Å
O ×1 at 0.9798 0.3820 0.1826; neighbours 1 P at 1.62 Å, 1 Sb at 1.96 Å, 1 Mg at 2.18 Å
O ×1 at 0.6039 0.2558 0.4256; neighbours 1 P at 1.56 Å, 1 Fe at 2.12 Å, 1 Mg at 2.15 Å, 1 Co at 2.20 Å
O ×1 at 0.9047 0.0923 0.2392; neighbours 1 P at 1.64 Å, 1 Sb at 2.01 Å, 1 Mg at 2.22 Å, 1 Co at 2.37 Å
O ×1 at 0.4870 0.5980 0.2120; neighbours 1 P at 1.55 Å, 1 Mg at 2.05 Å, 1 Fe at 2.28 Å, 1 Co at 2.31 Å
O ×1 at 0.5826 0.8801 0.9614; neighbours 1 P at 1.50 Å, 1 Fe at 1.92 Å
O ×1 at 0.2399 0.9032 0.0886; neighbours 1 P at 1.60 Å, 1 Sb at 1.98 Å, 1 Co at 2.18 Å
O ×1 at 0.4681 0.7046 0.8849; neighbours 1 P at 1.48 Å, 1 Fe at 2.05 Å
O ×1 at 0.9052 0.4363 0.6885; neighbours 1 P at 1.49 Å, 1 Fe at 2.08 Å
O ×1 at 0.6931 0.8967 0.4740; neighbours 1 P at 1.48 Å, 1 Fe at 2.04 Å
Volume 437.6 Å³ per formula unit, formation energy -1844 kcal/mol

### Zn3Mo2O9
Space group P2_1/m (No. 11), 28 atoms in the conventional cell
Cell: a = 7.737 Å, b = 7.114 Å, c = 8.345 Å, β = 117.24 °
Zn ×2 at 0.0000 0.0000 0.5000; neighbours 6 O at 1.94–2.23 Å
Zn ×2 at 0.6481 0.7500 0.2969; neighbours 5 O at 1.95–2.15 Å
Zn ×2 at 0.8974 0.7500 0.7376; neighbours 5 O at 1.95–2.15 Å
Mo ×2 at 0.4539 0.7500 0.8004; neighbours 4 O at 1.75–1.77 Å
Mo ×2 at 0.1663 0.7500 0.2191; neighbours 4 O at 1.75–1.77 Å
O ×2 at 0.6601 0.7500 0.7645; neighbours 1 Mo at 1.75 Å, 1 Zn at 1.95 Å
O ×2 at 0.5329 0.7500 0.0332; neighbours 1 Mo at 1.75 Å, 1 Zn at 1.96 Å
O ×4 at 0.0710 0.9512 0.2763; neighbours 1 Mo at 1.77 Å, 2 Zn at 2.15–2.20 Å
O ×2 at 0.4209 0.7500 0.3432; neighbours 1 Mo at 1.76 Å, 1 Zn at 1.96 Å
O ×2 at 0.1029 0.7500 0.9892; neighbours 1 Mo at 1.75 Å, 1 Zn at 1.97 Å
O ×4 at 0.3089 0.9509 0.7000; neighbours 1 Mo at 1.77 Å, 2 Zn at 2.15–2.23 Å
O ×2 at 0.9038 0.7500 0.5067; neighbours 4 Zn at 1.94 Å
Volume 204.2 Å³ per formula unit, formation energy -618 kcal/mol